Polymorphs of Mg6TiSiO8 (computed, ±7 meV/atom)

1) Cm, 158.0 Å³ per formula unit, relative energy 38 meV/atom; a = 6.027 Å, b = 6.230 Å, c = 8.418 Å, β = 90.0 °
   Mg: 6 O at 2.08–2.43 Å
   Ti: 6 O at 2.08–2.17 Å
   Si: 3 O at 1.68–2.00 Å
   O: 0 to 2 Ti at 2.08–2.17 Å, 4 to 6 Mg at 2.08–2.43 Å, 0 to 1 Si at 1.68–2.00 Å

2) Cm, 156.7 Å³ per formula unit, relative energy 0 meV/atom; a = 5.878 Å, b = 6.191 Å, c = 8.611 Å, β = 90.1 °
   Mg: 6 O at 1.98–2.33 Å
   Ti: 6 O at 2.10–2.37 Å
   Si: 3 O at 1.66–1.95 Å
   O: 2 to 6 Mg at 1.98–2.33 Å, 0 to 2 Ti at 2.10–2.37 Å, 0 to 1 Si at 1.66–1.95 Å